Crystal structures (computed, ±3 kJ/mol per atom)

### Li4Co2MnO7
Space group C2/m (No. 12), 56 atoms in the conventional cell
Cell: a = 12.299 Å, b = 2.812 Å, c = 13.867 Å, β = 110.91 °
Li ×4 at 0.2055 0.0000 0.5727; neighbours 6 O at 2.03–2.14 Å
Li ×4 at 0.5740 0.5000 0.8601; neighbours 6 O at 2.06–2.11 Å
Li ×4 at 0.1429 0.5000 0.7114; neighbours 6 O at 1.96–2.15 Å
Li ×2 at 0.0000 0.5000 0.0000; neighbours 6 O at 2.07 Å
Li ×2 at 0.0000 0.5000 0.5000; neighbours 6 O at 2.03 Å
Mn ×4 at 0.0677 0.0000 0.3590; neighbours 6 O at 1.78–2.00 Å, 2 Mn at 2.81 Å
Co ×4 at 0.2864 0.5000 0.9296; neighbours 6 O at 1.90 Å
Co ×4 at 0.1428 0.5000 0.2126; neighbours 6 O at 1.90–1.92 Å
O ×4 at 0.1377 0.5000 0.4514; neighbours 2 Mn at 1.89 Å, 4 Li at 2.03–2.12 Å
O ×4 at 0.4886 0.0000 0.7443; neighbours 1 Co at 1.91 Å, 2 Mn at 1.95 Å, 3 Li at 2.10 Å
O ×4 at 0.8456 0.5000 0.0285; neighbours 3 Co at 1.91 Å, 3 Li at 2.06 Å
O ×4 at 0.0625 0.0000 0.6131; neighbours 1 Mn at 1.78 Å, 5 Li at 1.96–2.04 Å
O ×4 at 0.4175 0.5000 0.8861; neighbours 3 Co at 1.91 Å, 3 Li at 2.08 Å
O ×4 at 0.2720 0.5000 0.1679; neighbours 3 Co at 1.90 Å, 3 Li at 2.06–2.15 Å
O ×4 at 0.2026 0.0000 0.3108; neighbours 2 Co at 1.91 Å, 1 Mn at 2.00 Å, 3 Li at 2.03–2.14 Å
Volume 112.0 Å³ per formula unit, formation energy -2615 kJ/mol

---

### Li9Co5Mn2O16
Space group P1 (No. 1), 32 atoms in the conventional cell
Cell: a = 4.942 Å, b = 5.618 Å, c = 10.140 Å, α = 106.08 °, β = 94.34 °, γ = 106.59 °
Li ×1 at 0.4980 0.9427 0.1334; neighbours 6 O at 2.02–2.13 Å
Li ×1 at 0.5024 0.3168 0.3843; neighbours 6 O at 1.92–2.17 Å
Li ×1 at 0.4980 0.6784 0.6254; neighbours 6 O at 2.05–2.15 Å
Li ×1 at 0.4880 0.0459 0.8575; neighbours 6 O at 1.94–2.26 Å
Li ×1 at 0.5018 0.4418 0.1346; neighbours 6 O at 2.01–2.13 Å
Li ×1 at 0.5004 0.8181 0.3836; neighbours 6 O at 2.04–2.15 Å
Li ×1 at 0.5006 0.1934 0.6245; neighbours 6 O at 1.98–2.16 Å
Li ×1 at 0.4978 0.5554 0.8544; neighbours 6 O at 1.94–2.23 Å
Li ×1 at 0.0001 0.6198 0.7393; neighbours 6 O at 1.93–2.14 Å
Mn ×1 at 0.9965 0.9952 0.9962; neighbours 6 O at 1.83–1.96 Å, 1 Mn at 2.79 Å
Mn ×1 at 0.9974 0.4995 0.9960; neighbours 6 O at 1.81–1.97 Å, 1 Mn at 2.79 Å
Co ×1 at 0.0008 0.3766 0.2524; neighbours 6 O at 1.89–1.93 Å
Co ×1 at 0.0004 0.7500 0.5020; neighbours 6 O at 1.89–1.95 Å
Co ×1 at 0.0043 0.1255 0.7488; neighbours 6 O at 1.89–1.97 Å
Co ×1 at 0.0009 0.8760 0.2516; neighbours 6 O at 1.87–1.96 Å
Co ×1 at 0.0006 0.2526 0.5019; neighbours 6 O at 1.90–1.95 Å
O ×1 at 0.7775 0.7253 0.0628; neighbours 2 Mn at 1.91 Å, 1 Co at 1.96 Å, 3 Li at 2.12–2.23 Å
O ×1 at 0.7825 0.1010 0.3138; neighbours 3 Co at 1.90–1.95 Å, 3 Li at 2.03–2.13 Å
O ×1 at 0.7708 0.4704 0.5554; neighbours 2 Co at 1.90 Å, 4 Li at 1.92–2.07 Å
O ×1 at 0.7733 0.8645 0.8243; neighbours 1 Mn at 1.83 Å, 1 Co at 1.96 Å, 4 Li at 1.96–2.15 Å
O ×1 at 0.7809 0.2287 0.0666; neighbours 1 Co at 1.93 Å, 2 Mn at 1.94 Å, 3 Li at 2.11–2.26 Å
O ×1 at 0.7822 0.6037 0.3136; neighbours 3 Co at 1.90–1.95 Å, 3 Li at 2.01–2.13 Å
O ×1 at 0.7852 0.9800 0.5674; neighbours 3 Co at 1.89–1.91 Å, 3 Li at 2.05–2.13 Å
O ×1 at 0.7746 0.3467 0.8253; neighbours 1 Mn at 1.81 Å, 1 Co at 1.96 Å, 4 Li at 1.99–2.16 Å
O ×1 at 0.2204 0.1496 0.1847; neighbours 2 Co at 1.92 Å, 1 Mn at 1.96 Å, 3 Li at 2.04–2.17 Å
O ×1 at 0.2172 0.5220 0.4337; neighbours 3 Co at 1.89–1.92 Å, 3 Li at 2.06–2.10 Å
O ×1 at 0.2282 0.9114 0.6807; neighbours 2 Co at 1.89 Å, 4 Li at 1.94–2.12 Å
O ×1 at 0.2232 0.2752 0.9390; neighbours 2 Mn at 1.91 Å, 1 Co at 1.97 Å, 3 Li at 2.13–2.18 Å
O ×1 at 0.2214 0.6465 0.1852; neighbours 2 Co at 1.92 Å, 1 Mn at 1.97 Å, 3 Li at 2.05–2.15 Å
O ×1 at 0.2175 0.0198 0.4312; neighbours 3 Co at 1.87–1.94 Å, 3 Li at 2.04–2.12 Å
O ×1 at 0.2283 0.3852 0.6814; neighbours 2 Co at 1.89 Å, 4 Li at 1.94–2.05 Å
O ×1 at 0.2286 0.7825 0.9490; neighbours 2 Mn at 1.88 Å, 4 Li at 2.02–2.19 Å
Volume 255.6 Å³ per formula unit, formation energy -5859 kJ/mol